## Relaxed crystal structures (calculated, ±0.05 eV per atom)

### RbRhO3
Space group P4mm (No. 99), 5 atoms in the conventional cell
Cell: a = 3.896 Å, c = 4.226 Å
Rb ×1 at 0.5000 0.5000 0.9911
Rh ×1 at 0.0000 0.0000 0.4609
O ×2 at 0.0000 0.5000 0.5131
O ×1 at 0.0000 0.0000 0.0218
Volume 64.2 Å³ per formula unit, formation energy -3.78 eV per formula unit

### TaCoNi2
Space group Amm2 (No. 38), 16 atoms in the conventional cell
Cell: a = 4.175 Å, b = 5.202 Å, c = 8.863 Å
Ta ×2 at 0.5000 0.5000 0.8378
Ta ×2 at 0.0000 0.5000 0.1622
Co ×4 at 0.5000 0.2383 0.0822
Ni ×2 at 0.5000 0.5000 0.3390
Ni ×4 at 0.0000 0.7619 0.9180
Ni ×2 at 0.0000 0.5000 0.6605
Volume 48.1 Å³ per formula unit, formation energy -1.30 eV per formula unit

### UOF4
Space group R3m (No. 160), 54 atoms in the conventional cell
Cell: a = 13.255 Å, c = 5.598 Å
U ×9 at 0.8617 0.7234 0.9908
O ×9 at 0.7272 0.8636 0.4522
F ×18 at 0.0446 0.7580 0.9142
F ×9 at 0.5912 0.4088 0.5548
F ×9 at 0.9222 0.8444 0.7275
Volume 94.6 Å³ per formula unit, formation energy -20.09 eV per formula unit

## Relaxed crystal structure (±0.7 kcal/mol per atom)

### Zn2TeBr2O3
Space group Pccn (No. 56), 64 atoms in the conventional cell
Cell: a = 10.515 Å, b = 16.005 Å, c = 7.659 Å
Zn ×8 at 0.7362 0.9771 0.8993
Zn ×8 at 0.4906 0.3909 0.8411
Te ×8 at 0.4706 0.4070 0.2889
Br ×8 at 0.9126 0.7124 0.8483
Br ×8 at 0.7920 0.3716 0.4393
O ×8 at 0.3112 0.4470 0.3557
O ×8 at 0.0571 0.4894 0.1949
O ×8 at 0.5893 0.5783 0.9391
Volume 161.1 Å³ per formula unit, formation energy -248 kcal/mol